Crystal structures (calculated, from a machine-learned potential, ±0.03 eV/atom)

BaSmEuWO6
Space group P-1 (No. 2), 20 atoms in the conventional cell
Cell: a = 5.911 Å, b = 5.929 Å, c = 8.338 Å, α = 89.57 °, β = 89.85 °, γ = 89.50 °
Ba ×2 at 0.0192 0.0042 0.2507; neighbours 12 O at 2.69–3.52 Å
Sm ×1 at 0.5000 0.0000 0.0000; neighbours 6 O at 2.27–2.30 Å
Sm ×1 at 0.0000 0.5000 0.5000; neighbours 6 O at 2.28 Å
Eu ×2 at 0.5274 0.4938 0.2479; neighbours 8 O at 2.55–3.08 Å
W ×1 at 0.0000 0.5000 0.0000; neighbours 6 O at 1.96–1.98 Å
W ×1 at 0.5000 0.0000 0.5000; neighbours 6 O at 1.97 Å
O ×2 at 0.2066 0.7581 0.9782; neighbours 1 W at 1.97 Å, 1 Sm at 2.27 Å, 2 Ba at 2.71–2.92 Å, 1 Eu at 2.87 Å
O ×2 at 0.7022 0.7410 0.5465; neighbours 1 W at 1.97 Å, 1 Sm at 2.29 Å, 2 Eu at 2.59–3.08 Å, 2 Ba at 2.82–3.46 Å
O ×2 at 0.7353 0.6960 0.9548; neighbours 1 W at 1.98 Å, 1 Sm at 2.30 Å, 2 Eu at 2.57–2.98 Å, 2 Ba at 2.86–3.52 Å
O ×2 at 0.2441 0.7917 0.5289; neighbours 1 W at 1.97 Å, 1 Sm at 2.28 Å, 2 Ba at 2.69–2.95 Å, 1 Eu at 2.84 Å
O ×2 at 0.9629 0.5553 0.2300; neighbours 1 W at 1.96 Å, 1 Sm at 2.28 Å, 1 Eu at 2.61 Å, 2 Ba at 2.69–3.28 Å
O ×2 at 0.5146 0.9227 0.2701; neighbours 1 W at 1.98 Å, 1 Sm at 2.30 Å, 1 Eu at 2.55 Å, 2 Ba at 2.97–3.03 Å
Volume 146.1 Å³ per formula unit, formation energy -3.055 eV/atom

BaTbEuSnO6
Space group F-43m (No. 216), 40 atoms in the conventional cell
Cell: a = 8.330 Å
Ba ×4 at 0.2500 0.2500 0.2500; neighbours 12 O at 2.95 Å
Tb ×4 at 0.5000 0.5000 0.5000; neighbours 6 O at 2.13 Å
Eu ×4 at 0.2500 0.2500 0.7500; neighbours 12 O at 2.95 Å
Sn ×4 at 0.0000 0.0000 0.0000; neighbours 6 O at 2.04 Å
O ×24 at 0.2448 0.5000 0.5000; neighbours 1 Sn at 2.04 Å, 1 Tb at 2.13 Å, 2 Ba at 2.95 Å, 2 Eu at 2.95 Å
Volume 144.5 Å³ per formula unit, formation energy -2.961 eV/atom
Same arrangement of atoms: KNiLaTbO6, BaCaEuNbO6, BaEuBiTiO6, SrLaFeBiO6

BaEuSnVO6
Space group I-4m2 (No. 119), 20 atoms in the conventional cell
Cell: a = 5.675 Å, c = 7.844 Å
Ba ×2 at 0.0000 0.5000 0.7500; neighbours 12 O at 2.81–2.84 Å
Eu ×2 at 0.5000 0.0000 0.7500; neighbours 12 O at 2.81–2.84 Å
V ×2 at 0.0000 0.0000 0.0000; neighbours 6 O at 1.86–1.98 Å
Sn ×2 at 0.0000 0.0000 0.5000; neighbours 6 O at 2.03–2.06 Å
O ×8 at 0.7529 0.7529 0.0000; neighbours 1 V at 1.98 Å, 1 Sn at 2.03 Å, 2 Ba at 2.81 Å, 2 Eu at 2.81 Å
O ×4 at 0.5000 0.5000 0.2632; neighbours 1 V at 1.86 Å, 1 Sn at 2.06 Å, 2 Eu at 2.84 Å, 2 Ba at 2.84 Å
Volume 126.3 Å³ per formula unit, formation energy -2.739 eV/atom

BaEuSnWO6
Space group F-43m (No. 216), 40 atoms in the conventional cell
Cell: a = 8.492 Å
Ba ×4 at 0.0000 0.0000 0.0000; neighbours 12 O at 3.01 Å
Eu ×4 at 0.0000 0.0000 0.5000; neighbours 12 O at 3.01 Å
Sn ×4 at 0.7500 0.2500 0.2500; neighbours 6 O at 2.33 Å
W ×4 at 0.7500 0.2500 0.7500; neighbours 6 O at 1.91 Å
O ×24 at 0.0246 0.7500 0.7500; neighbours 1 W at 1.91 Å, 1 Sn at 2.33 Å, 2 Ba at 3.01 Å, 2 Eu at 3.01 Å
Volume 153.1 Å³ per formula unit, formation energy -2.421 eV/atom
Same arrangement of atoms: SrEuInSbO6, KNdFeSnO6, BaSrEuSeO6, NaPrZrVO6

BaEuYSnO6
Space group P4_2 (No. 77), 40 atoms in the conventional cell
Cell: a = 8.301 Å, c = 8.262 Å
Ba ×2 at 0.0000 0.0000 0.9832; neighbours 10 O at 2.67–3.02 Å
Ba ×2 at 0.5000 0.5000 0.5255; neighbours 10 O at 2.59–3.00 Å
Eu ×2 at 0.5000 0.0000 0.4972; neighbours 8 O at 2.28–2.93 Å
Eu ×2 at 0.0000 0.5000 0.4333; neighbours 8 O at 2.33–2.92 Å
Y ×4 at 0.7579 0.7434 0.7463; neighbours 6 O at 2.19–2.30 Å
Sn ×4 at 0.2529 0.2458 0.2488; neighbours 6 O at 2.03–2.14 Å
O ×4 at 0.6943 0.8048 0.0106; neighbours 1 Sn at 2.06 Å, 1 Y at 2.30 Å, 1 Eu at 2.37 Å, 2 Ba at 3.00–3.02 Å
O ×4 at 0.6928 0.1959 0.9883; neighbours 1 Sn at 2.10 Å, 1 Y at 2.21 Å, 1 Eu at 2.33 Å, 2 Ba at 3.00–3.02 Å
O ×4 at 0.7769 0.0091 0.7162; neighbours 1 Sn at 2.05 Å, 1 Y at 2.22 Å, 2 Ba at 2.67–2.88 Å, 2 Eu at 2.92 Å
O ×4 at 0.7123 0.9891 0.3230; neighbours 1 Sn at 2.06 Å, 1 Y at 2.21 Å, 1 Eu at 2.28 Å, 1 Ba at 2.73 Å
O ×4 at 0.7163 0.4887 0.8000; neighbours 1 Sn at 2.03 Å, 1 Y at 2.19 Å, 2 Ba at 2.59–2.89 Å, 1 Eu at 2.87 Å
O ×4 at 0.8022 0.5081 0.1974; neighbours 1 Sn at 2.14 Å, 1 Y at 2.30 Å, 2 Eu at 2.33–2.55 Å, 1 Ba at 2.88 Å
Volume 142.3 Å³ per formula unit, formation energy -3.112 eV/atom
Same arrangement of atoms: BaTbEuSnO6, SrLaDySnO6, KCaNdWO6, BaCaLaBiO6

BaSrEuWO6
Space group P1 (No. 1), 40 atoms in the conventional cell
Cell: a = 8.435 Å, b = 8.435 Å, c = 8.463 Å, α = 90.63 °, β = 90.69 °, γ = 90.11 °
Ba ×1 at 0.9992 0.0094 0.9974; neighbours 12 O at 2.69–3.38 Å
Ba ×1 at 0.5040 0.4841 0.4993; neighbours 12 O at 2.72–3.52 Å
Ba ×1 at 0.5061 0.9841 0.5005; neighbours 12 O at 2.65–3.60 Å
Ba ×1 at 0.9976 0.5142 0.4970; neighbours 12 O at 2.63–3.59 Å
Sr ×1 at 0.5006 0.4575 0.0007; neighbours 8 O at 2.50–3.23 Å
Sr ×1 at 0.9966 0.0384 0.5007; neighbours 8 O at 2.49–3.37 Å
Sr ×1 at 0.0362 0.5135 0.9975; neighbours 8 O at 2.53–3.38 Å
Sr ×1 at 0.5004 0.9829 0.0030; neighbours 8 O at 2.51–3.28 Å
Eu ×1 at 0.2516 0.7505 0.7458; neighbours 6 O at 2.37–2.43 Å
Eu ×1 at 0.2487 0.2470 0.2502; neighbours 6 O at 2.39–2.44 Å
Eu ×1 at 0.7520 0.7469 0.2477; neighbours 6 O at 2.35–2.41 Å
Eu ×1 at 0.7531 0.2519 0.7542; neighbours 6 O at 2.38–2.44 Å
W ×1 at 0.7495 0.2485 0.2466; neighbours 6 O at 1.92–1.96 Å
W ×1 at 0.7479 0.7515 0.7563; neighbours 6 O at 1.91–1.96 Å
W ×1 at 0.2503 0.2480 0.7529; neighbours 6 O at 1.91–1.94 Å
W ×1 at 0.2517 0.7513 0.2447; neighbours 6 O at 1.92–1.96 Å
O ×1 at 0.6965 0.2101 0.0277; neighbours 1 W at 1.92 Å, 1 Eu at 2.40 Å, 2 Sr at 2.53–2.67 Å, 1 Ba at 3.08 Å
O ×1 at 0.7560 0.8032 0.9759; neighbours 1 W at 1.91 Å, 1 Eu at 2.35 Å, 1 Sr at 2.65 Å, 1 Ba at 2.69 Å
O ×1 at 0.2999 0.2056 0.9732; neighbours 1 W at 1.94 Å, 1 Eu at 2.41 Å, 2 Sr at 2.54–2.72 Å, 1 Ba at 3.04 Å
O ×1 at 0.2367 0.7971 0.0227; neighbours 1 W at 1.93 Å, 1 Eu at 2.38 Å, 1 Ba at 2.70 Å, 2 Sr at 2.73–2.93 Å
O ×1 at 0.7950 0.0283 0.2773; neighbours 1 W at 1.92 Å, 1 Eu at 2.41 Å, 1 Sr at 2.53 Å, 2 Ba at 2.95–3.13 Å
O ×1 at 0.1997 0.9679 0.2954; neighbours 1 W at 1.93 Å, 1 Eu at 2.43 Å, 1 Sr at 2.52 Å, 2 Ba at 3.04–3.10 Å
O ×1 at 0.8027 0.9714 0.7100; neighbours 1 W at 1.96 Å, 1 Eu at 2.43 Å, 1 Sr at 2.49 Å, 2 Ba at 2.94–3.05 Å
O ×1 at 0.2071 0.0286 0.7155; neighbours 1 W at 1.91 Å, 1 Eu at 2.39 Å, 1 Sr at 2.53 Å, 2 Ba at 2.98–3.15 Å
O ×1 at 0.9675 0.2904 0.1960; neighbours 1 W at 1.93 Å, 1 Eu at 2.44 Å, 2 Sr at 2.61–3.37 Å, 2 Ba at 2.91–3.16 Å
O ×1 at 0.0298 0.2813 0.8053; neighbours 1 W at 1.94 Å, 1 Eu at 2.38 Å, 2 Sr at 2.53–3.28 Å, 2 Ba at 2.84–3.29 Å
O ×1 at 0.0291 0.6967 0.2419; neighbours 1 W at 1.93 Å, 1 Eu at 2.38 Å, 1 Sr at 2.57 Å, 2 Ba at 2.68–3.38 Å
O ×1 at 0.9690 0.6954 0.7613; neighbours 1 W at 1.92 Å, 1 Eu at 2.43 Å, 1 Sr at 2.59 Å, 2 Ba at 2.71–3.31 Å
O ×1 at 0.7942 0.2772 0.4728; neighbours 1 W at 1.96 Å, 1 Eu at 2.42 Å, 3 Ba at 2.64–3.47 Å, 1 Sr at 2.65 Å
O ×1 at 0.7310 0.7160 0.5298; neighbours 1 W at 1.94 Å, 1 Eu at 2.41 Å, 3 Ba at 2.74–2.97 Å
O ×1 at 0.2049 0.2839 0.5308; neighbours 1 W at 1.94 Å, 1 Eu at 2.42 Å, 3 Ba at 2.63–3.60 Å, 1 Sr at 2.72 Å
O ×1 at 0.2720 0.7047 0.4661; neighbours 1 W at 1.92 Å, 1 Eu at 2.40 Å, 3 Ba at 2.72–3.08 Å
O ×1 at 0.7017 0.4701 0.2284; neighbours 1 W at 1.92 Å, 1 Eu at 2.38 Å, 1 Sr at 2.55 Å, 2 Ba at 2.85–3.37 Å
O ×1 at 0.2912 0.5274 0.1952; neighbours 1 W at 1.96 Å, 1 Eu at 2.44 Å, 2 Sr at 2.50–2.71 Å, 2 Ba at 3.15–3.58 Å
O ×1 at 0.6927 0.5330 0.7882; neighbours 1 W at 1.92 Å, 1 Eu at 2.44 Å, 2 Sr at 2.52–3.38 Å, 2 Ba at 2.93–3.59 Å
O ×1 at 0.2804 0.4729 0.7949; neighbours 1 W at 1.94 Å, 1 Eu at 2.39 Å, 2 Sr at 2.54–2.72 Å, 2 Ba at 3.15–3.47 Å
O ×1 at 0.5273 0.2170 0.2940; neighbours 1 W at 1.94 Å, 1 Eu at 2.39 Å, 2 Ba at 2.65–2.84 Å, 2 Sr at 3.15–3.23 Å
O ×1 at 0.4709 0.2296 0.7067; neighbours 1 W at 1.91 Å, 1 Eu at 2.42 Å, 2 Ba at 2.71–2.80 Å, 2 Sr at 3.13–3.28 Å
O ×1 at 0.4728 0.8018 0.2354; neighbours 1 W at 1.92 Å, 1 Eu at 2.40 Å, 1 Sr at 2.52 Å, 2 Ba at 2.72–3.52 Å
O ×1 at 0.5263 0.8108 0.7612; neighbours 1 W at 1.94 Å, 1 Eu at 2.37 Å, 1 Sr at 2.51 Å, 2 Ba at 2.66–3.52 Å
Volume 150.5 Å³ per formula unit, formation energy -2.992 eV/atom